Relaxed crystal structures (computed, ±5 kJ/mol per atom)

### C16H60B3N12O12
Space group P-43m (No. 215), 103 atoms in the conventional cell
Cell: a = 10.496 Å
B ×3 at 0.5000 0.0000 0.0000
H ×12 at 0.2143 0.6057 0.2143
H ×24 at 0.2339 0.4714 0.1142
H ×24 at 0.7231 0.8421 0.0037
C ×12 at 0.1637 0.5303 0.1637
C ×4 at 0.8525 0.8525 0.1475
N ×12 at 0.8004 0.8004 0.0445
O ×12 at 0.0770 0.5874 0.0770
Volume 1156.2 Å³ per formula unit, formation energy -4837 kJ/mol

### Na14Al4O13
Space group P2_1/c (No. 14), 62 atoms in the conventional cell
Cell: a = 5.915 Å, b = 26.971 Å, c = 5.925 Å, β = 119.59 °
Na ×4 at 0.8489 0.4461 0.9978
Na ×4 at 0.2494 0.3889 0.5352
Na ×4 at 0.2669 0.9997 0.0351
Na ×4 at 0.7183 0.1122 0.9637
Na ×4 at 0.7125 0.2759 0.4392
Na ×4 at 0.1307 0.3396 0.9930
Na ×4 at 0.2899 0.2182 0.0501
Al ×4 at 0.6552 0.3348 0.0002
Al ×4 at 0.3349 0.4450 0.0002
O ×2 at 0.5000 0.5000 0.0000
O ×4 at 0.4360 0.2898 0.9921
O ×4 at 0.0352 0.4429 0.7155
O ×4 at 0.9548 0.3292 0.2872
O ×4 at 0.6799 0.3299 0.7178
O ×4 at 0.3170 0.4432 0.2846
O ×4 at 0.5286 0.3952 0.0001
Volume 410.9 Å³ per formula unit, formation energy -6778 kJ/mol

### Mg14ZnTiO16
Space group P4/mmm (No. 123), 32 atoms in the conventional cell
Cell: a = 8.424 Å, c = 4.203 Å
Mg ×2 at 0.0000 0.5000 0.0000
Mg ×4 at 0.0000 0.2497 0.5000
Mg ×4 at 0.5000 0.2465 0.5000
Mg ×4 at 0.2489 0.2489 0.0000
Ti ×1 at 0.5000 0.5000 0.0000
Zn ×1 at 0.0000 0.0000 0.0000
O ×4 at 0.2518 0.0000 0.0000
O ×4 at 0.2429 0.5000 0.0000
O ×4 at 0.2501 0.2501 0.5000
O ×1 at 0.0000 0.0000 0.5000
O ×2 at 0.0000 0.5000 0.5000
O ×1 at 0.5000 0.5000 0.5000
Volume 298.3 Å³ per formula unit, formation energy -9180 kJ/mol
Same arrangement of atoms: Mg14FeHfO16, KMg14LaO16, SrMg14HfO16, Mg14CoNbO16

* * *

Relaxed crystal structures (±1.2 kcal/mol per atom)

### CuClF10
Space group P2_1/c (No. 14), 24 atoms in the conventional cell
Cell: a = 4.433 Å, b = 8.325 Å, c = 8.630 Å, β = 98.47 °
Cu ×2 at 0.0000 0.5000 0.5000; neighbours 4 F at 1.74 Å
Cl ×2 at 0.5000 0.0000 0.5000; neighbours 6 F at 1.55 Å
F ×4 at 0.2774 0.8554 0.4717; neighbours 1 Cl at 1.55 Å
F ×4 at 0.2650 0.1082 0.3988; neighbours 1 Cl at 1.55 Å
F ×4 at 0.3580 0.0459 0.6479; neighbours 1 Cl at 1.55 Å
F ×4 at 0.0592 0.6250 0.6639; neighbours 1 Cu at 1.74 Å
F ×4 at 0.2860 0.1283 0.0876; neighbours 1 Cu at 1.74 Å
Volume 157.5 Å³ per formula unit, formation energy -178 kcal/mol

### GdWC2
Space group Pnma (No. 62), 16 atoms in the conventional cell
Cell: a = 5.725 Å, b = 3.388 Å, c = 10.816 Å
Gd ×4 at 0.0869 0.7500 0.8629; neighbours 7 C at 2.47–2.62 Å, 7 W at 3.21–3.38 Å, 6 Gd at 3.39–3.76 Å
W ×4 at 0.4048 0.7500 0.1105; neighbours 5 C at 2.03–2.27 Å, 4 W at 3.13–3.39 Å, 7 Gd at 3.21–3.38 Å
C ×4 at 0.1618 0.7500 0.2471; neighbours 2 W at 2.03–2.13 Å, 4 Gd at 2.51–2.55 Å
C ×4 at 0.2200 0.7500 0.5163; neighbours 3 W at 2.10–2.27 Å, 3 Gd at 2.47–2.62 Å
Volume 52.5 Å³ per formula unit, formation energy -30 kcal/mol

### SrCaMnWO6
Space group F-43m (No. 216), 40 atoms in the conventional cell
Cell: a = 7.959 Å
Sr ×4 at 0.0000 0.0000 0.5000; neighbours 12 O at 2.82 Å
Ca ×4 at 0.0000 0.5000 0.5000; neighbours 12 O at 2.82 Å
Mn ×4 at 0.7500 0.2500 0.2500; neighbours 6 O at 2.08 Å
W ×4 at 0.2500 0.2500 0.2500; neighbours 6 O at 1.90 Å
O ×24 at 0.0111 0.2500 0.2500; neighbours 1 W at 1.90 Å, 1 Mn at 2.08 Å, 2 Ca at 2.82 Å, 2 Sr at 2.82 Å
Volume 126.0 Å³ per formula unit, formation energy -630 kcal/mol

### Na2TmCPO7
Space group P2_1/m (No. 11), 24 atoms in the conventional cell
Cell: a = 5.006 Å, b = 6.882 Å, c = 9.298 Å, β = 90.73 °
Na ×4 at 0.7640 0.4889 0.2910; neighbours 6 O at 2.23–2.68 Å
Tm ×2 at 0.2250 0.7500 0.1280; neighbours 7 O at 2.21–2.76 Å
P ×2 at 0.3037 0.2500 0.0857; neighbours 4 O at 1.53–1.56 Å
C ×2 at 0.2673 0.7500 0.4171; neighbours 3 O at 1.24–1.31 Å
O ×2 at 0.7039 0.2500 0.4497; neighbours 1 C at 1.24 Å, 2 Na at 2.23 Å
O ×2 at 0.0361 0.7500 0.3522; neighbours 1 C at 1.30 Å, 1 Tm at 2.30 Å, 2 Na at 2.32 Å
O ×2 at 0.4699 0.7500 0.3295; neighbours 1 C at 1.31 Å, 1 Tm at 2.23 Å, 2 Na at 2.35 Å
O ×4 at 0.1898 0.0674 0.1550; neighbours 1 P at 1.53 Å, 1 Tm at 2.21 Å, 1 Na at 2.52 Å
O ×2 at 0.7664 0.7500 0.0778; neighbours 1 P at 1.56 Å, 2 Tm at 2.34–2.76 Å, 2 Na at 2.68 Å
O ×2 at 0.6118 0.2500 0.0970; neighbours 1 P at 1.54 Å, 1 Tm at 2.26 Å, 2 Na at 2.55 Å
Volume 160.1 Å³ per formula unit, formation energy -732 kcal/mol